## Relaxed crystal structures (computed, machine-learned potential, ±0.05 eV/atom)

### MgMnSiO4
Space group Pnma (No. 62), 28 atoms in the conventional cell
Cell: a = 10.481 Å, b = 6.101 Å, c = 4.769 Å
Mg ×4 at 0.5000 0.0000 0.5000; neighbours 6 O at 2.06–2.12 Å
Mn ×4 at 0.2784 0.2500 0.0135; neighbours 6 O at 2.12–2.30 Å
Si ×4 at 0.0897 0.2500 0.5782; neighbours 4 O at 1.61–1.65 Å
O ×4 at 0.4485 0.2500 0.7672; neighbours 1 Si at 1.65 Å, 2 Mg at 2.06 Å, 1 Mn at 2.13 Å
O ×4 at 0.0849 0.2500 0.2405; neighbours 1 Si at 1.61 Å, 2 Mg at 2.11 Å, 1 Mn at 2.30 Å
O ×8 at 0.1573 0.0366 0.7237; neighbours 1 Si at 1.64 Å, 1 Mg at 2.12 Å, 2 Mn at 2.12–2.28 Å
Volume 76.2 Å³ per formula unit, formation energy -2.928 eV/atom

---

### PtBi2
Space group P31m (No. 157), 9 atoms in the conventional cell
Cell: a = 6.570 Å, c = 6.089 Å
Bi ×1 at 0.0000 0.0000 0.3461; neighbours 3 Pt at 2.73 Å, 3 Bi at 3.45 Å
Bi ×2 at 0.6667 0.3333 0.2188; neighbours 3 Pt at 2.79 Å, 6 Bi at 3.62–3.70 Å
Bi ×3 at 0.6109 0.0000 0.7258; neighbours 3 Pt at 2.81–2.82 Å, 9 Bi at 3.45–3.70 Å
Pt ×3 at 0.2636 0.0000 0.9990; neighbours 6 Bi at 2.73–2.82 Å, 2 Pt at 3.00 Å
Volume 75.9 Å³ per formula unit, formation energy -0.157 eV/atom

---

### SmNi2B2
Space group C2/c (No. 15), 20 atoms in the conventional cell
Cell: a = 8.478 Å, b = 5.333 Å, c = 6.877 Å, β = 127.18 °
Sm ×4 at 0.5000 0.6209 0.2500; neighbours 8 B at 2.73–3.33 Å, 10 Ni at 2.83–3.34 Å, 4 Sm at 3.67–3.75 Å
Ni ×8 at 0.1258 0.5925 0.1998; neighbours 4 B at 2.04–2.07 Å, 2 Ni at 2.45–2.61 Å, 5 Sm at 2.83–3.34 Å
B ×8 at 0.6715 0.8250 0.0241; neighbours 1 B at 1.75 Å, 4 Ni at 2.04–2.07 Å, 4 Sm at 2.73–3.33 Å
Volume 61.9 Å³ per formula unit, formation energy -0.513 eV/atom

---

### Sr3Sb2
Space group Immm (No. 71), 10 atoms in the conventional cell
Cell: a = 4.452 Å, b = 4.834 Å, c = 18.307 Å
Sr ×2 at 0.5000 0.0000 0.0000; neighbours 4 Sb at 3.34 Å, 8 Sr at 4.10–4.83 Å
Sr ×4 at 0.0000 0.0000 0.6807; neighbours 5 Sb at 3.36–3.39 Å, 10 Sr at 4.10–4.83 Å
Sb ×4 at 0.5000 0.5000 0.6357; neighbours 7 Sr at 3.34–3.39 Å
Volume 197.0 Å³ per formula unit, formation energy -1.099 eV/atom

---

### K2LaP2S7
Space group P2_1/c (No. 14), 48 atoms in the conventional cell
Cell: a = 9.033 Å, b = 6.799 Å, c = 20.853 Å, β = 107.84 °
K ×4 at 0.6560 0.5403 0.3097; neighbours 9 S at 3.18–3.95 Å
K ×4 at 0.7511 0.0148 0.4895; neighbours 10 S at 3.20–3.95 Å
La ×4 at 0.1602 0.4760 0.3501; neighbours 8 S at 2.91–3.11 Å
P ×4 at 0.9240 0.0196 0.3318; neighbours 4 S at 2.02–2.06 Å
P ×4 at 0.5411 0.5141 0.4559; neighbours 3 S at 2.00–2.03 Å, 1 P at 2.19 Å
S ×4 at 0.2278 0.4607 0.5054; neighbours 1 P at 2.00 Å, 1 La at 3.11 Å, 3 K at 3.24–3.67 Å
S ×4 at 0.0852 0.0722 0.2823; neighbours 1 P at 2.06 Å, 2 La at 3.04–3.07 Å, 1 K at 3.46 Å
S ×4 at 0.2890 0.4891 0.2381; neighbours 1 P at 2.04 Å, 1 La at 2.91 Å, 3 K at 3.21–3.95 Å
S ×4 at 0.9740 0.7800 0.3924; neighbours 1 P at 2.03 Å, 1 La at 2.96 Å, 3 K at 3.23–3.63 Å
S ×4 at 0.4645 0.2699 0.3998; neighbours 1 P at 2.03 Å, 1 La at 2.98 Å, 3 K at 3.20–3.95 Å
S ×4 at 0.4315 0.7527 0.4048; neighbours 1 P at 2.03 Å, 1 La at 3.02 Å, 3 K at 3.39–3.55 Å
S ×4 at 0.9251 0.2537 0.3919; neighbours 1 P at 2.02 Å, 1 La at 2.95 Å, 3 K at 3.18–3.68 Å
Volume 304.8 Å³ per formula unit, formation energy -1.243 eV/atom

---

### Sr2SmNbO6
Space group Pn-3 (No. 201), 40 atoms in the conventional cell, origin choice 2
Cell: a = 8.336 Å
Sr ×2 at 0.2500 0.2500 0.2500; neighbours 12 O at 2.94 Å
Sr ×6 at 0.7500 0.7500 0.2500; neighbours 8 O at 2.50–3.03 Å
Sm ×4 at 0.0000 0.0000 0.0000; neighbours 6 O at 2.28 Å
Nb ×4 at 0.5000 0.5000 0.5000; neighbours 6 O at 1.99 Å
O ×24 at 0.9657 0.0415 0.2677; neighbours 1 Nb at 1.99 Å, 1 Sm at 2.28 Å, 3 Sr at 2.50–3.03 Å
Volume 144.8 Å³ per formula unit, formation energy -3.337 eV/atom

---

### Dy2ReC2
Space group Pnma (No. 62), 20 atoms in the conventional cell
Cell: a = 6.511 Å, b = 5.076 Å, c = 9.800 Å
Dy ×4 at 0.3180 0.7500 0.4446; neighbours 5 C at 2.49–2.56 Å, 5 Re at 3.07–3.59 Å, 8 Dy at 3.45–3.66 Å
Dy ×4 at 0.9662 0.7500 0.7176; neighbours 4 C at 2.49–2.65 Å, 5 Re at 3.14–3.64 Å, 8 Dy at 3.32–3.66 Å
Re ×4 at 0.7798 0.7500 0.3671; neighbours 3 C at 1.93–2.03 Å, 10 Dy at 3.07–3.64 Å
C ×4 at 0.5467 0.7500 0.2406; neighbours 2 Re at 1.96–2.03 Å, 4 Dy at 2.49–2.55 Å
C ×4 at 0.1763 0.7500 0.9489; neighbours 1 Re at 1.93 Å, 5 Dy at 2.49–2.65 Å
Volume 81.0 Å³ per formula unit, formation energy -0.493 eV/atom

---

### Mg30CuAlO32
Space group P4/mmm (No. 123), 64 atoms in the conventional cell
Cell: a = 8.372 Å, c = 8.364 Å
Mg ×2 at 0.0000 0.5000 0.0000; neighbours 6 O at 1.96–2.24 Å
Mg ×1 at 0.5000 0.5000 0.5000; neighbours 6 O at 2.07–2.20 Å
Mg ×2 at 0.0000 0.5000 0.5000; neighbours 6 O at 2.07–2.12 Å
Mg ×1 at 0.0000 0.0000 0.5000; neighbours 6 O at 1.99–2.12 Å
Mg ×4 at 0.7536 0.7536 0.0000; neighbours 6 O at 2.07–2.13 Å
Mg ×4 at 0.7512 0.7512 0.5000; neighbours 6 O at 2.08–2.10 Å
Mg ×8 at 0.7516 0.5000 0.2502; neighbours 6 O at 2.08–2.11 Å
Mg ×8 at 0.7528 0.0000 0.2480; neighbours 6 O at 2.07–2.12 Å
Al ×1 at 0.5000 0.5000 0.0000; neighbours 6 O at 1.95–1.98 Å
Cu ×1 at 0.0000 0.0000 0.0000; neighbours 6 O at 2.19–2.22 Å
O ×2 at 0.5000 0.5000 0.2365; neighbours 1 Al at 1.98 Å, 5 Mg at 2.11–2.20 Å
O ×4 at 0.0000 0.5000 0.2499; neighbours 6 Mg at 2.08–2.12 Å
O ×2 at 0.0000 0.0000 0.2617; neighbours 5 Mg at 1.99–2.07 Å, 1 Cu at 2.19 Å
O ×8 at 0.7494 0.7494 0.2494; neighbours 6 Mg at 2.09 Å
O ×4 at 0.7330 0.5000 0.0000; neighbours 1 Al at 1.95 Å, 5 Mg at 2.10–2.24 Å
O ×4 at 0.7344 0.0000 0.0000; neighbours 5 Mg at 1.96–2.08 Å, 1 Cu at 2.22 Å
O ×4 at 0.7468 0.5000 0.5000; neighbours 6 Mg at 2.07–2.12 Å
O ×4 at 0.7473 0.0000 0.5000; neighbours 6 Mg at 2.07–2.12 Å
Volume 586.3 Å³ per formula unit, formation energy -3.058 eV/atom